Relaxed crystal structures (calculated, ±0.03 eV per atom)

### Ca4Al6O13
Space group Pbcn (No. 60), 184 atoms in the conventional cell
Cell: a = 17.667 Å, b = 5.277 Å, c = 21.022 Å
Ca ×8 at 0.0865 0.5244 0.4950
Ca ×8 at 0.0872 0.4697 0.7568
Ca ×8 at 0.5826 0.4888 0.1246
Ca ×8 at 0.0979 0.9901 0.6237
Al ×4 at 0.5000 0.5166 0.2500
Al ×8 at 0.2837 0.9917 0.6235
Al ×8 at 0.7073 0.3916 0.7437
Al ×8 at 0.7939 0.8980 0.5084
Al ×8 at 0.0091 0.4952 0.6249
Al ×8 at 0.2967 0.0626 0.8768
Al ×4 at 0.0000 0.0000 0.0000
O ×8 at 0.1150 0.0237 0.9910
O ×8 at 0.9946 0.2627 0.3117
O ×8 at 0.8919 0.5338 0.1253
O ×8 at 0.9902 0.2482 0.9385
O ×8 at 0.2215 0.1697 0.5746
O ×8 at 0.2148 0.5725 0.7847
O ×8 at 0.6155 0.5048 0.7394
O ×8 at 0.8816 0.5084 0.8768
O ×8 at 0.7909 0.8976 0.6198
O ×8 at 0.9972 0.7502 0.9371
O ×8 at 0.7748 0.8157 0.8242
O ×8 at 0.5092 0.2635 0.3126
O ×8 at 0.7886 0.4297 0.0304
Volume 245.0 Å³ per formula unit, formation energy -79.15 eV per formula unit

### Ca3Al2O6
Space group P1 (No. 1), 33 atoms in the conventional cell
Cell: a = 7.604 Å, b = 7.667 Å, c = 7.671 Å, α = 89.55 °, β = 88.57 °, γ = 88.61 °
Ca ×1 at 0.7926 0.7716 0.7555
Ca ×1 at 0.3267 0.2592 0.2767
Ca ×1 at 0.7837 0.2327 0.7722
Ca ×1 at 0.7459 0.7571 0.2299
Ca ×1 at 0.5532 0.4915 0.5256
Ca ×1 at 0.7954 0.2085 0.2096
Ca ×1 at 0.2464 0.2589 0.8256
Ca ×1 at 0.2226 0.7733 0.7305
Ca ×1 at 0.1797 0.8259 0.1774
Al ×1 at 0.4886 0.9719 0.9538
Al ×1 at 0.0481 0.0352 0.4704
Al ×1 at 0.4846 0.9865 0.5185
Al ×1 at 0.0411 0.5079 0.0554
Al ×1 at 0.0287 0.4770 0.4795
Al ×1 at 0.4858 0.5164 0.0105
O ×1 at 0.9618 0.3183 0.9758
O ×1 at 0.9374 0.9529 0.2986
O ×1 at 0.0485 0.2565 0.4201
O ×1 at 0.4263 0.0140 0.7393
O ×1 at 0.2678 0.4615 0.0605
O ×1 at 0.5311 0.3986 0.8215
O ×1 at 0.7026 0.0153 0.9945
O ×1 at 0.0146 0.7056 0.9451
O ×1 at 0.2353 0.5192 0.5695
O ×1 at 0.6024 0.7904 0.5017
O ×1 at 0.8449 0.5053 0.6148
O ×1 at 0.5990 0.4750 0.2028
O ×1 at 0.2698 0.9582 0.4358
O ×1 at 0.3128 0.0684 0.0643
O ×1 at 0.9862 0.9875 0.6822
O ×1 at 0.9938 0.5752 0.2723
O ×1 at 0.5707 0.1813 0.4395
O ×1 at 0.4720 0.7432 0.9706
Volume 149.0 Å³ per formula unit, formation energy -36.64 eV per formula unit

### CaAl4O7
Space group C2/c (No. 15), 48 atoms in the conventional cell
Cell: a = 12.817 Å, b = 8.854 Å, c = 5.436 Å, β = 106.44 °
Ca ×4 at 0.5000 0.6943 0.7500
Al ×8 at 0.6205 0.0596 0.7447
Al ×8 at 0.1633 0.9138 0.8038
O ×8 at 0.6928 0.0565 0.0810
O ×8 at 0.6185 0.2451 0.6492
O ×8 at 0.1154 0.9469 0.0690
O ×4 at 0.5000 0.0318 0.2500
Volume 147.9 Å³ per formula unit, formation energy -41.69 eV per formula unit

### Ca11Al14O32
Space group C2 (No. 5), 114 atoms in the conventional cell
Cell: a = 16.926 Å, b = 11.960 Å, c = 11.919 Å, β = 134.72 °
Ca ×4 at 0.1118 0.2536 0.8603
Ca ×4 at 0.7521 0.5008 0.3672
Ca ×4 at 0.1339 0.7458 0.3884
Ca ×2 at 0.5000 0.6169 0.5000
Ca ×4 at 0.7500 0.4998 0.8877
Ca ×2 at 0.5000 0.3636 0.0000
Ca ×2 at 0.0000 0.3902 0.0000
Al ×2 at 0.0000 0.1257 0.0000
Al ×4 at 0.7324 0.7333 0.7494
Al ×4 at 0.8744 0.7490 0.1265
Al ×2 at 0.5000 0.8784 0.5000
Al ×4 at 0.9829 0.9833 0.7502
Al ×4 at 0.7507 0.9996 0.3748
Al ×4 at 0.5176 0.0168 0.2868
Al ×4 at 0.7264 0.7671 0.2123
O ×4 at 0.7849 0.8032 0.1386
O ×4 at 0.5948 0.7172 0.0339
O ×4 at 0.9377 0.4476 0.5476
O ×4 at 0.6007 0.7866 0.6556
O ×4 at 0.4670 0.1498 0.2616
O ×4 at 0.9443 0.0345 0.8452
O ×4 at 0.6476 0.4431 0.4361
O ×4 at 0.2188 0.6856 0.6307
O ×4 at 0.7827 0.6950 0.9340
O ×4 at 0.6809 0.3135 0.2461
O ×4 at 0.9570 0.8547 0.1511
O ×4 at 0.8077 0.1005 0.3432
O ×4 at 0.6497 0.0533 0.3612
O ×4 at 0.5645 0.5682 0.7483
O ×4 at 0.6918 0.9045 0.2231
O ×4 at 0.4319 0.9356 0.1159
Volume 857.2 Å³ per formula unit, formation energy -195.84 eV per formula unit

### CaAl2O4
Space group P2_1/c (No. 14), 56 atoms in the conventional cell
Cell: a = 7.923 Å, b = 8.585 Å, c = 10.243 Å, β = 94.93 °
Ca ×4 at 0.9983 0.7149 0.3720
Ca ×4 at 0.5351 0.7410 0.3539
Al ×4 at 0.2253 0.0598 0.3682
Al ×4 at 0.8214 0.0562 0.3607
Al ×4 at 0.6956 0.9029 0.1098
Al ×4 at 0.2933 0.8918 0.1167
O ×4 at 0.0212 0.9860 0.3282
O ×4 at 0.7695 0.7449 0.2078
O ×4 at 0.7149 0.0758 0.2025
O ×4 at 0.2155 0.0655 0.0398
O ×4 at 0.4884 0.8424 0.0618
O ×4 at 0.1511 0.7425 0.0727
O ×4 at 0.3495 0.5660 0.7829
O ×4 at 0.7312 0.5787 0.9621
Volume 86.8 Å³ per formula unit, formation energy -24.24 eV per formula unit

### Ca3Al2O6
Space group Pa-3 (No. 205), 264 atoms in the conventional cell
Cell: a = 15.219 Å
O ×24 at 0.7836 0.6233 0.5104
O ×24 at 0.9831 0.6313 0.7588
O ×24 at 0.7645 0.7830 0.6048
O ×24 at 0.7356 0.9040 0.7905
O ×24 at 0.8479 0.4572 0.4873
O ×24 at 0.6510 0.4937 0.4718
Al ×24 at 0.7523 0.5131 0.5198
Al ×24 at 0.7445 0.7319 0.5047
Ca ×4 at 0.5000 0.5000 0.5000
Ca ×4 at 0.0000 0.5000 0.5000
Ca ×8 at 0.7542 0.7542 0.7542
Ca ×8 at 0.8719 0.8719 0.8719
Ca ×24 at 0.6404 0.8785 0.6266
Ca ×24 at 0.8800 0.8811 0.6205
Volume 146.9 Å³ per formula unit, formation energy -37.34 eV per formula unit


Relaxed crystal structures (±0.03 eV/atom)

CaAl12O19
Space group P6_3/mmc (No. 194), 64 atoms in the conventional cell
Cell: a = 5.543 Å, c = 21.732 Å
Ca ×2 at 0.3333 0.6667 0.7500; neighbours 12 O at 2.69–2.78 Å
Al ×2 at 0.0000 0.0000 0.2500; neighbours 5 O at 1.74–2.17 Å
Al ×2 at 0.0000 0.0000 0.0000; neighbours 6 O at 1.87 Å
Al ×4 at 0.6667 0.3333 0.8089; neighbours 6 O at 1.87–1.94 Å
Al ×4 at 0.6667 0.3333 0.9716; neighbours 4 O at 1.79 Å
Al ×12 at 0.8318 0.6636 0.1095; neighbours 6 O at 1.80–1.99 Å
O ×6 at 0.6368 0.8184 0.2500; neighbours 3 Al at 1.74–1.94 Å, 2 Ca at 2.78 Å
O ×4 at 0.0000 0.0000 0.8497; neighbours 4 Al at 1.84–2.17 Å
O ×4 at 0.6667 0.3333 0.0545; neighbours 4 Al at 1.80–1.98 Å
O ×12 at 0.4966 0.9933 0.8506; neighbours 3 Al at 1.80–1.87 Å, 1 Ca at 2.69 Å
O ×12 at 0.8451 0.6902 0.9476; neighbours 4 Al at 1.79–1.99 Å
Volume 289.1 Å³ per formula unit, formation energy -3.486 eV/atom
Same arrangement of atoms: BaFe12O19, LaFe12O19, SrFe12O19, SrAl12O19

---

Ca6Al7O16
Space group I-43d (No. 220), 116 atoms in the conventional cell
Cell: a = 11.967 Å
Ca ×24 at 0.2500 0.3883 0.5000; neighbours 6 O at 2.36–2.49 Å
Al ×12 at 0.2500 0.1250 0.5000; neighbours 4 O at 1.74 Å
Al ×16 at 0.5171 0.5171 0.5171; neighbours 4 O at 1.72–1.77 Å
O ×16 at 0.4340 0.4340 0.4340; neighbours 1 Al at 1.72 Å, 3 Ca at 2.40 Å
O ×48 at 0.3059 0.2147 0.4001; neighbours 2 Al at 1.74–1.77 Å, 2 Ca at 2.36–2.49 Å
Volume 428.5 Å³ per formula unit, formation energy -3.406 eV/atom

---

Ca2Al2O5
Space group Fmmm (No. 69), 72 atoms in the conventional cell
Cell: a = 7.422 Å, b = 7.597 Å, c = 14.416 Å
Ca ×16 at 0.0000 0.7731 0.8563; neighbours 9 O at 2.23–2.99 Å
Al ×8 at 0.2500 0.0000 0.7500; neighbours 6 O at 1.86–2.06 Å
Al ×8 at 0.8233 0.5000 0.0000; neighbours 4 O at 1.74–1.81 Å
O ×8 at 0.0000 0.5000 0.7620; neighbours 2 Al at 1.86 Å, 4 Ca at 2.42–2.48 Å
O ×8 at 0.2500 0.7500 0.7500; neighbours 2 Al at 1.90 Å, 4 Ca at 2.41 Å
O ×16 at 0.7184 0.5000 0.8919; neighbours 2 Al at 1.74–2.06 Å, 4 Ca at 2.42–2.99 Å
O ×8 at 0.0000 0.6644 0.0000; neighbours 2 Al at 1.81 Å, 2 Ca at 2.23 Å
Volume 101.6 Å³ per formula unit, formation energy -3.411 eV/atom